Relaxed crystal structures (computed, ±0.05 eV/atom)

ZnCuHg4As7S12
Space group P1 (No. 1), 75 atoms in the conventional cell
Cell: a = 8.944 Å, b = 9.198 Å, c = 22.961 Å, α = 98.29 °, β = 94.96 °, γ = 106.82 °
Zn: neighbours 4 S at 2.32–2.52 Å
Cu: neighbours 3 to 4 S at 2.24–2.36 Å
Hg: neighbours 3 to 5 S at 2.41–3.22 Å
As: neighbours 0 to 3 As at 2.41–2.75 Å, 0 to 3 S at 2.16–2.39 Å
S: neighbours 0 to 2 As at 2.16–2.39 Å, 0 to 3 Hg at 2.41–3.22 Å, 0 to 1 Zn at 2.32–2.52 Å, 0 to 1 Cu at 2.24–2.36 Å
Volume 590.9 Å³ per formula unit, formation energy -0.147 eV/atom

Hg3Si
Space group P-1 (No. 2), 8 atoms in the conventional cell
Cell: a = 3.590 Å, b = 5.759 Å, c = 8.878 Å, α = 77.18 °, β = 78.83 °, γ = 87.19 °
Si ×2 at 0.6679 0.6346 0.6617; neighbours 6 Hg at 2.58–2.82 Å
Hg ×2 at 0.5332 0.8846 0.8747; neighbours 1 Si at 2.58 Å, 5 Hg at 2.80–3.12 Å
Hg ×2 at 0.0797 0.3634 0.8631; neighbours 2 Si at 2.72–2.78 Å, 4 Hg at 3.00–3.13 Å
Hg ×2 at 0.2621 0.8046 0.4334; neighbours 3 Si at 2.70–2.82 Å, 2 Hg at 2.90–3.15 Å
Volume 87.8 Å³ per formula unit, formation energy 0.291 eV/atom

Relaxed crystal structures (±1.2 kcal/mol per atom)

### MgNiTiP2O9
Space group Pnma (No. 62), 56 atoms in the conventional cell
Cell: a = 14.007 Å, b = 6.230 Å, c = 7.159 Å
Mg ×4 at 0.7823 0.7500 0.4216; neighbours 5 O at 2.07–2.31 Å
Ti ×4 at 0.8808 0.7500 0.8545; neighbours 6 O at 1.73–2.12 Å
Ni ×4 at 0.0000 0.5000 0.5000; neighbours 6 O at 2.00–2.08 Å
P ×4 at 0.9266 0.2500 0.8591; neighbours 4 O at 1.51–1.53 Å
P ×4 at 0.6909 0.7500 0.8825; neighbours 4 O at 1.54–1.57 Å
O ×8 at 0.3656 0.0385 0.1177; neighbours 1 P at 1.54 Å, 1 Ni at 2.08 Å, 1 Mg at 2.16 Å
O ×4 at 0.4692 0.2500 0.8349; neighbours 1 P at 1.51 Å, 2 Ni at 2.00 Å
O ×4 at 0.9387 0.7500 0.6410; neighbours 1 Ti at 1.73 Å, 2 Ni at 2.04 Å
O ×4 at 0.7566 0.7500 0.7056; neighbours 1 P at 1.57 Å, 1 Ti at 2.04 Å, 1 Mg at 2.07 Å
O ×8 at 0.3583 0.4393 0.6133; neighbours 1 P at 1.53 Å, 1 Ti at 1.97 Å, 1 Mg at 2.31 Å
O ×4 at 0.2639 0.7500 0.4569; neighbours 1 P at 1.54 Å, 1 Ti at 2.12 Å
O ×4 at 0.4934 0.7500 0.5007; neighbours 1 P at 1.51 Å, 1 Ti at 1.89 Å
Volume 156.2 Å³ per formula unit, formation energy -858 kcal/mol

---

### SrSi6N8
Space group Imm2 (No. 44), 30 atoms in the conventional cell
Cell: a = 7.850 Å, b = 9.253 Å, c = 4.796 Å
Sr ×2 at 0.5000 0.5000 0.6592; neighbours 10 N at 2.68–3.15 Å
Si ×8 at 0.2037 0.6603 0.1481; neighbours 4 N at 1.67–1.76 Å
Si ×4 at 0.5000 0.1269 0.1400; neighbours 3 N at 1.73 Å, 1 Si at 2.35 Å
N ×4 at 0.2922 0.5000 0.2162; neighbours 2 Si at 1.67 Å, 2 Sr at 2.68–3.13 Å
N ×8 at 0.6824 0.1968 0.2931; neighbours 3 Si at 1.73 Å, 1 Sr at 3.15 Å
N ×4 at 0.5000 0.1835 0.7942; neighbours 3 Si at 1.74–1.76 Å, 1 Sr at 3.00 Å
Volume 174.2 Å³ per formula unit, formation energy -436 kcal/mol

---

### Li2CoTi3O8
Space group P6_3 (No. 173), 28 atoms in the conventional cell
Cell: a = 5.870 Å, c = 9.655 Å
Li ×2 at 0.3333 0.6667 0.8977; neighbours 4 O at 1.96–2.03 Å
Li ×2 at 0.0000 0.0000 0.9963; neighbours 4 O at 1.77–1.92 Å
Ti ×6 at 0.2096 0.8723 0.2152; neighbours 6 O at 1.82–2.15 Å
Co ×2 at 0.3333 0.6667 0.4906; neighbours 6 O at 2.08–2.18 Å
O ×6 at 0.1623 0.8444 0.6037; neighbours 2 Ti at 1.84–2.15 Å, 1 Li at 1.92 Å, 1 Co at 2.08 Å
O ×6 at 0.0305 0.5184 0.3306; neighbours 2 Ti at 1.82–2.12 Å, 1 Li at 1.96 Å, 1 Co at 2.18 Å
O ×2 at 0.3333 0.6667 0.1080; neighbours 3 Ti at 1.98 Å, 1 Li at 2.03 Å
O ×2 at 0.0000 0.0000 0.3130; neighbours 1 Li at 1.77 Å, 3 Ti at 1.97 Å
Volume 144.1 Å³ per formula unit, formation energy -904 kcal/mol